Crystal structures (computed, ±3 kJ/mol per atom)

### K4CdCl6
Space group R-3c (No. 167), 66 atoms in the conventional cell
Cell: a = 11.959 Å, c = 14.746 Å
K ×6 at 0.3333 0.6667 0.9167; neighbours 6 Cl at 3.05 Å
K ×18 at 0.0435 0.3333 0.0833; neighbours 8 Cl at 3.19–3.35 Å
Cd ×6 at 0.6667 0.3333 0.3333; neighbours 6 Cl at 2.62 Å
Cl ×36 at 0.3016 0.8276 0.2696; neighbours 1 Cd at 2.62 Å, 5 K at 3.05–3.35 Å
Volume 304.4 Å³ per formula unit, formation energy -2163 kJ/mol

### Li2Mn3B3O9
Space group P1 (No. 1), 68 atoms in the conventional cell
Cell: a = 6.122 Å, b = 8.009 Å, c = 14.213 Å, α = 90.03 °, β = 98.82 °, γ = 90.10 °
Li: neighbours 4 O at 1.85–2.10 Å
Mn: neighbours 5 to 6 O at 1.89–2.68 Å
B: neighbours 3 O at 1.34–1.40 Å
O: neighbours 1 B at 1.34–1.40 Å, 0 to 2 Li at 1.85–2.10 Å, 1 to 2 Mn at 1.89–2.68 Å
Volume 172.2 Å³ per formula unit, formation energy -3924 kJ/mol

### Li2OsO6
Space group C2/c (No. 15), 36 atoms in the conventional cell
Cell: a = 9.559 Å, b = 8.997 Å, c = 5.099 Å, β = 108.66 °
Li ×4 at 0.7500 0.7500 0.0000; neighbours 6 O at 2.04–2.32 Å
Li ×4 at 0.5000 0.9604 0.7500; neighbours 6 O at 2.01–2.32 Å
Os ×4 at 0.5000 0.3000 0.7500; neighbours 6 O at 1.72–2.06 Å
O ×8 at 0.6005 0.7570 0.5961; neighbours 1 Os at 1.79 Å, 2 Li at 2.10–2.32 Å
O ×8 at 0.1305 0.0815 0.1991; neighbours 1 Os at 1.72 Å, 1 Li at 2.32 Å
O ×8 at 0.6042 0.8738 0.1241; neighbours 3 Li at 2.01–2.04 Å, 1 Os at 2.06 Å
Volume 103.9 Å³ per formula unit, formation energy -835 kJ/mol

### Na10Zn4Ta4Si7S5O48
Space group P1 (No. 1), 234 atoms in the conventional cell
Cell: a = 8.926 Å, b = 15.243 Å, c = 21.822 Å, α = 88.08 °, β = 89.77 °, γ = 89.94 °
Na: neighbours 5 to 9 O at 2.18–3.02 Å
Ta: neighbours 6 O at 1.84–2.23 Å
Zn: neighbours 4 to 6 O at 1.85–2.32 Å
Si: neighbours 4 O at 1.55–1.74 Å
S: neighbours 4 O at 1.42–1.53 Å
O: neighbours 0 to 1 Si at 1.55–1.74 Å, 0 to 1 Zn at 1.85–2.32 Å, 0 to 3 Na at 2.18–3.02 Å, 0 to 1 S at 1.42–1.53 Å, 0 to 1 Ta at 1.84–2.23 Å
Volume 989.1 Å³ per formula unit, formation energy -17810 kJ/mol

---

Crystal structure (±0.03 eV/atom)

SrV4O10
Space group Cm (No. 8), 30 atoms in the conventional cell
Cell: a = 11.640 Å, b = 3.721 Å, c = 8.761 Å, β = 91.43 °
Sr ×2 at 0.9071 0.5000 0.0273; neighbours 7 O at 2.48–2.63 Å
V ×2 at 0.7640 0.0000 0.3400; neighbours 6 O at 1.65–2.37 Å
V ×2 at 0.7324 0.5000 0.6594; neighbours 6 O at 1.61–2.44 Å
V ×2 at 0.5635 0.5000 0.3392; neighbours 6 O at 1.64–2.30 Å
V ×2 at 0.9325 0.0000 0.6587; neighbours 6 O at 1.66–2.22 Å
O ×2 at 0.9240 0.0000 0.4050; neighbours 3 V at 1.74–2.22 Å
O ×2 at 0.5865 0.5000 0.6012; neighbours 3 V at 1.76–2.30 Å
O ×2 at 0.5379 0.5000 0.1541; neighbours 1 V at 1.64 Å, 2 Sr at 2.63 Å
O ×2 at 0.9436 0.0000 0.8481; neighbours 1 V at 1.66 Å, 2 Sr at 2.48 Å
O ×2 at 0.7908 0.0000 0.1559; neighbours 1 V at 1.65 Å, 2 Sr at 2.58 Å
O ×2 at 0.7293 0.5000 0.8434; neighbours 1 V at 1.61 Å, 1 Sr at 2.59 Å
O ×2 at 0.5976 0.0000 0.3579; neighbours 3 V at 1.91–1.95 Å
O ×2 at 0.9000 0.5000 0.6297; neighbours 3 V at 1.91–1.97 Å
O ×2 at 0.7344 0.5000 0.3811; neighbours 4 V at 1.93–2.44 Å
O ×2 at 0.7633 0.0000 0.6101; neighbours 4 V at 1.95–2.37 Å
Volume 189.6 Å³ per formula unit, formation energy -2.624 eV/atom